# PmAg3 polymorphs (calculated, machine-learned potential, ±0.6 kcal/mol)

a) P6_3/mmc, 84.7 Å³ per formula unit, energy above the lowest 0.3 kcal/mol; a = 6.390 Å, c = 4.793 Å
   Pm (0.667, 0.333, 0.250): 12 Ag at 3.14–3.20 Å, 8 Pm at 4.40–4.79 Å
   Ag (0.850, 0.150, 0.750): 8 Ag at 2.88–3.51 Å, 4 Pm at 3.14–3.20 Å

b) Fm-3m, 83.3 Å³ per formula unit, energy above the lowest 0.0 kcal/mol; a = 6.934 Å
   Pm (0.500, 0.500, 0.500): 14 Ag at 3.00–3.47 Å, 12 Pm at 4.90 Å
   Ag (0.750, 0.750, 0.750): 10 Ag at 3.00–3.47 Å, 4 Pm at 3.00 Å
   Ag (0.000, 0.000, 0.000): 8 Ag at 3.00 Å, 6 Pm at 3.47 Å